## Crystal structure (computed, machine-learned potential, ±1.2 kcal/mol per atom)

### Tm7Ru2C11
Space group Cmcm (No. 63), 80 atoms in the conventional cell
Cell: a = 3.361 Å, b = 16.281 Å, c = 19.440 Å
Tm ×4 at 0.0000 0.3936 0.2500; neighbours 6 C at 2.36–2.53 Å, 1 Ru at 3.00 Å, 8 Tm at 3.36–3.57 Å
Tm ×8 at 0.5000 0.2807 0.6547; neighbours 9 C at 2.44–2.69 Å, 10 Tm at 3.28–4.69 Å, 2 Ru at 3.40 Å
Tm ×8 at 0.5000 0.3377 0.0198; neighbours 9 C at 2.32–2.68 Å, 2 Ru at 3.15 Å, 9 Tm at 3.36–3.69 Å
Tm ×8 at 0.0000 0.0205 0.1280; neighbours 7 C at 2.41–3.05 Å, 4 Ru at 3.02–3.05 Å, 10 Tm at 3.28–4.74 Å
Ru ×4 at 0.5000 0.0782 0.2500; neighbours 3 C at 1.92–2.16 Å, 9 Tm at 3.00–3.40 Å, 2 Ru at 3.36 Å
Ru ×4 at 0.5000 0.0000 0.0000; neighbours 4 C at 1.98–2.57 Å, 8 Tm at 3.02–3.15 Å, 2 Ru at 3.36 Å
C ×4 at 0.5000 0.2772 0.2500; neighbours 1 C at 1.32 Å, 6 Tm at 2.53–2.67 Å
C ×4 at 0.5000 0.4951 0.2500; neighbours 2 Ru at 2.16 Å, 4 Tm at 2.36–2.41 Å
C ×8 at 0.5000 0.0762 0.5794; neighbours 1 C at 1.30 Å, 1 Ru at 1.98 Å, 4 Tm at 2.48 Å
C ×8 at 0.5000 0.1356 0.6239; neighbours 1 C at 1.30 Å, 6 Tm at 2.44–3.05 Å
C ×8 at 0.5000 0.2050 0.0635; neighbours 1 C at 1.38 Å, 5 Tm at 2.32–2.45 Å
C ×4 at 0.5000 0.1959 0.2500; neighbours 1 C at 1.32 Å, 1 Ru at 1.92 Å, 4 Tm at 2.53 Å
C ×8 at 0.5000 0.1234 0.0827; neighbours 1 C at 1.38 Å, 6 Tm at 2.53–2.69 Å, 1 Ru at 2.57 Å
Volume 265.9 Å³ per formula unit, formation energy -183 kcal/mol